Relaxed crystal structures (calculated, ±0.03 eV per atom)

### CoNiP4O12
Space group C2/c (No. 15), 72 atoms in the conventional cell
Cell: a = 11.617 Å, b = 8.238 Å, c = 9.835 Å, β = 118.37 °
Co ×4 at 0.5000 0.4442 0.7500; neighbours 6 O at 2.01–2.14 Å
Ni ×4 at 0.2500 0.2500 0.5000; neighbours 6 O at 2.00–2.07 Å
P ×8 at 0.3039 0.0066 0.8013; neighbours 4 O at 1.46–1.59 Å
P ×8 at 0.9889 0.7366 0.0227; neighbours 4 O at 1.46–1.59 Å
O ×8 at 0.4270 0.8925 0.8469; neighbours 2 P at 1.59 Å
O ×8 at 0.3541 0.1432 0.9313; neighbours 2 P at 1.59 Å
O ×8 at 0.2658 0.0743 0.6482; neighbours 1 P at 1.46 Å, 1 Ni at 2.00 Å
O ×8 at 0.2027 0.9129 0.8226; neighbours 1 P at 1.50 Å, 1 Ni at 2.06 Å, 1 Co at 2.13 Å
O ×8 at 0.5498 0.2555 0.9182; neighbours 1 P at 1.51 Å, 1 Ni at 2.07 Å, 1 Co at 2.14 Å
O ×8 at 0.4651 0.3801 0.0931; neighbours 1 P at 1.46 Å, 1 Co at 2.01 Å
Volume 207.0 Å³ per formula unit, formation energy -40.63 eV per formula unit

### Li2CoCrO4
Space group I-4m2 (No. 119), 16 atoms in the conventional cell
Cell: a = 3.941 Å, c = 8.386 Å
Li ×2 at 0.0000 0.0000 0.5000; neighbours 6 O at 1.98–2.24 Å
Li ×2 at 0.0000 0.5000 0.2500; neighbours 6 O at 1.98–2.28 Å
Cr ×2 at 0.5000 0.5000 0.5000; neighbours 6 O at 1.95–1.98 Å
Co ×2 at 0.0000 0.5000 0.7500; neighbours 6 O at 1.92–1.98 Å
O ×4 at 0.5000 0.5000 0.2670; neighbours 1 Cr at 1.95 Å, 2 Co at 1.98 Å, 3 Li at 1.98–2.24 Å
O ×4 at 0.5000 0.0000 0.4786; neighbours 1 Co at 1.92 Å, 2 Cr at 1.98 Å, 3 Li at 1.98–2.28 Å
Volume 65.1 Å³ per formula unit, formation energy -15.93 eV per formula unit
Same arrangement of atoms: Li2MnCrO4, Li2MnFeO4, Li2CuMnO4, Li2CuNiO4

### TaMo4S10
Space group P1 (No. 1), 15 atoms in the conventional cell
Cell: a = 5.527 Å, b = 6.282 Å, c = 8.443 Å, α = 73.28 °, β = 70.89 °, γ = 81.57 °
Ta ×1 at 0.0330 0.4998 0.1001; neighbours 6 S at 2.43 Å
Mo ×1 at 0.4324 0.5003 0.3021; neighbours 6 S at 2.39–2.41 Å
Mo ×1 at 0.8320 0.5003 0.5028; neighbours 6 S at 2.39–2.41 Å
Mo ×1 at 0.2347 0.5001 0.6971; neighbours 6 S at 2.39–2.41 Å
Mo ×1 at 0.6343 0.5000 0.8979; neighbours 6 S at 2.39–2.41 Å
S ×1 at 0.2861 0.7589 0.8445; neighbours 2 Mo at 2.40 Å, 1 Ta at 2.44 Å
S ×1 at 0.4840 0.7576 0.4484; neighbours 3 Mo at 2.39 Å
S ×1 at 0.8837 0.7574 0.6490; neighbours 3 Mo at 2.39 Å
S ×1 at 0.0823 0.7593 0.2519; neighbours 2 Mo at 2.41 Å, 1 Ta at 2.44 Å
S ×1 at 0.6780 0.7586 0.0482; neighbours 2 Mo at 2.41 Å, 1 Ta at 2.43 Å
S ×1 at 0.7118 0.2409 0.1518; neighbours 2 Mo at 2.41 Å, 1 Ta at 2.43 Å
S ×1 at 0.1170 0.2409 0.3559; neighbours 2 Mo at 2.41 Å, 1 Ta at 2.44 Å
S ×1 at 0.5187 0.2427 0.5510; neighbours 3 Mo at 2.39 Å
S ×1 at 0.9181 0.2424 0.7517; neighbours 3 Mo at 2.40 Å
S ×1 at 0.3206 0.2405 0.9478; neighbours 2 Mo at 2.41 Å, 1 Ta at 2.44 Å
Volume 264.8 Å³ per formula unit, formation energy -15.02 eV per formula unit